Crystal structures (calculated, ±0.05 eV/atom)

### CaB2O10
Space group P2/c (No. 13), 26 atoms in the conventional cell
Cell: a = 7.250 Å, b = 5.755 Å, c = 10.224 Å, β = 118.41 °
Ca ×2 at 0.0000 0.9068 0.2500; neighbours 8 O at 2.21–2.85 Å
B ×4 at 0.1066 0.3374 0.1214; neighbours 3 O at 1.29–1.42 Å
O ×4 at 0.0151 0.2617 0.9716; neighbours 1 B at 1.42 Å, 1 O at 1.47 Å, 1 Ca at 2.42 Å
O ×4 at 0.1915 0.1874 0.2269; neighbours 1 B at 1.29 Å, 1 Ca at 2.21 Å
O ×4 at 0.4146 0.2437 0.9490; neighbours 1 O at 1.21 Å, 1 Ca at 2.85 Å
O ×4 at 0.1013 0.5759 0.1513; neighbours 1 B at 1.41 Å, 1 O at 1.47 Å, 1 Ca at 2.43 Å
O ×4 at 0.4413 0.2529 0.5785; neighbours 1 O at 1.21 Å
Volume 187.6 Å³ per formula unit, formation energy -1.360 eV/atom

### MnRu2As
Space group Cm (No. 8), 8 atoms in the conventional cell
Cell: a = 8.944 Å, b = 2.948 Å, c = 4.341 Å, β = 106.48 °
Mn ×2 at 0.1262 0.0000 0.0606; neighbours 7 Ru at 2.48–2.64 Å, 4 As at 2.79–3.05 Å, 2 Mn at 2.95 Å
As ×2 at 0.3719 0.0000 0.6961; neighbours 7 Ru at 2.53–2.70 Å, 4 Mn at 2.79–3.05 Å
Ru ×2 at 0.1320 0.5000 0.5688; neighbours 3 As at 2.53 Å, 4 Mn at 2.61–2.64 Å, 6 Ru at 2.87–3.08 Å
Ru ×2 at 0.3698 0.5000 0.1745; neighbours 3 Mn at 2.48–2.56 Å, 4 As at 2.55–2.70 Å, 6 Ru at 2.87–3.08 Å
Volume 54.9 Å³ per formula unit, formation energy -0.075 eV/atom

### Na2Cu5Si4O14
Space group P-1 (No. 2), 25 atoms in the conventional cell
Cell: a = 5.691 Å, b = 7.674 Å, c = 7.952 Å, α = 64.21 °, β = 88.29 °, γ = 70.45 °
Na ×2 at 0.2337 0.6301 0.0533; neighbours 7 O at 2.29–2.96 Å
Cu ×2 at 0.8215 0.0709 0.7775; neighbours 4 O at 1.91–1.96 Å
Cu ×1 at 0.5000 0.5000 0.5000; neighbours 4 O at 1.93–1.94 Å
Cu ×2 at 0.4166 0.8948 0.6799; neighbours 4 O at 1.87–1.97 Å
Si ×2 at 0.6954 0.7149 0.0943; neighbours 4 O at 1.61–1.66 Å
Si ×2 at 0.9887 0.2624 0.3649; neighbours 4 O at 1.62–1.64 Å
O ×2 at 0.1902 0.1048 0.9649; neighbours 1 Si at 1.61 Å, 1 Cu at 1.91 Å, 1 Na at 2.54 Å
O ×2 at 0.0592 0.5019 0.7930; neighbours 2 Si at 1.62–1.66 Å, 2 Na at 2.29–2.96 Å
O ×2 at 0.0904 0.8604 0.7351; neighbours 1 Si at 1.64 Å, 2 Cu at 1.96 Å, 1 Na at 2.34 Å
O ×2 at 0.2839 0.1461 0.4498; neighbours 1 Si at 1.62 Å, 2 Cu at 1.92–1.97 Å
O ×2 at 0.4179 0.3021 0.0786; neighbours 1 Si at 1.61 Å, 1 Cu at 1.87 Å, 2 Na at 2.30–2.32 Å
O ×2 at 0.8060 0.2797 0.5221; neighbours 1 Si at 1.62 Å, 2 Cu at 1.93–1.95 Å
O ×2 at 0.4878 0.7036 0.2434; neighbours 1 Si at 1.64 Å, 2 Cu at 1.94–1.96 Å, 1 Na at 2.47 Å
Volume 291.9 Å³ per formula unit, formation energy -2.120 eV/atom

### Fe2SiP
Space group Pmc2_1 (No. 26), 8 atoms in the conventional cell
Cell: a = 2.879 Å, b = 5.960 Å, c = 5.302 Å
Fe ×2 at 0.5000 0.0542 0.4973; neighbours 2 P at 2.25–2.36 Å, 4 Si at 2.29–2.33 Å, 6 Fe at 2.73–2.88 Å
Fe ×2 at 0.0000 0.4527 0.5017; neighbours 4 P at 2.27–2.36 Å, 2 Si at 2.28–2.34 Å, 6 Fe at 2.71–2.88 Å
Si ×2 at 0.0000 0.8092 0.6883; neighbours 6 Fe at 2.28–2.34 Å, 2 P at 2.55 Å
P ×2 at 0.5000 0.6941 0.3127; neighbours 6 Fe at 2.25–2.36 Å, 2 Si at 2.55 Å
Volume 45.5 Å³ per formula unit, formation energy -0.395 eV/atom

---

### CaC2
Space group Cmcm (No. 63), 12 atoms in the conventional cell
Cell: a = 3.721 Å, b = 8.766 Å, c = 4.709 Å
Ca ×4 at 0.0000 0.6473 0.2500; neighbours 10 C at 2.60–2.71 Å, 8 Ca at 3.49–3.72 Å
C ×8 at 0.0000 0.9368 0.3990; neighbours 2 C at 1.40–1.46 Å, 5 Ca at 2.60–2.71 Å
Volume 38.4 Å³ per formula unit, formation energy -0.007 eV/atom

---

### CuNb4Se8
Space group C2/m (No. 12), 26 atoms in the conventional cell
Cell: a = 25.931 Å, b = 3.462 Å, c = 5.985 Å, β = 103.28 °
Nb ×4 at 0.8724 0.5000 0.8604; neighbours 6 Se at 2.58–2.61 Å
Nb ×4 at 0.8724 0.0000 0.3844; neighbours 6 Se at 2.56–2.63 Å
Cu ×2 at 0.5000 0.5000 0.5000; neighbours 6 Se at 2.54–2.57 Å
Se ×4 at 0.9402 0.0000 0.7809; neighbours 1 Cu at 2.54 Å, 3 Nb at 2.59–2.61 Å
Se ×4 at 0.9372 0.5000 0.2639; neighbours 2 Cu at 2.57 Å, 3 Nb at 2.61–2.63 Å
Se ×4 at 0.6915 0.0000 0.8596; neighbours 3 Nb at 2.60 Å
Se ×4 at 0.6944 0.5000 0.3600; neighbours 3 Nb at 2.56–2.58 Å
Volume 261.4 Å³ per formula unit, formation energy -0.921 eV/atom

---

### Nd23Ir7Cd4
Space group P6_3mc (No. 186), 68 atoms in the conventional cell
Cell: a = 9.867 Å, c = 22.186 Å
Nd ×6 at 0.4129 0.2065 0.2202; neighbours 3 Ir at 2.83–3.65 Å, 10 Nd at 3.59–3.76 Å, 2 Cd at 3.59 Å
Nd ×6 at 0.5871 0.7936 0.4466; neighbours 2 Ir at 2.80–2.84 Å, 2 Cd at 3.58 Å, 10 Nd at 3.63–3.76 Å
Nd ×6 at 0.4159 0.2080 0.4908; neighbours 1 Cd at 3.33 Å, 11 Nd at 3.53–4.03 Å, 2 Ir at 3.54 Å
Nd ×6 at 0.7448 0.8724 0.1375; neighbours 4 Ir at 2.85–3.52 Å, 1 Cd at 3.34 Å, 10 Nd at 3.47–3.83 Å
Nd ×6 at 0.9173 0.4586 0.3554; neighbours 2 Cd at 3.37 Å, 2 Ir at 3.40–3.56 Å, 10 Nd at 3.51–3.71 Å
Nd ×2 at 0.0000 0.0000 0.4956; neighbours 3 Ir at 2.87 Å, 3 Cd at 3.47 Å, 9 Nd at 3.56–3.83 Å
Nd ×6 at 0.9199 0.4599 0.0846; neighbours 3 Ir at 2.90–2.96 Å, 11 Nd at 3.71–3.78 Å
Nd ×6 at 0.5963 0.7981 0.2829; neighbours 3 Ir at 2.88 Å, 9 Nd at 3.47–3.89 Å, 3 Cd at 3.47–3.52 Å
Nd ×2 at 0.3333 0.6667 0.1447; neighbours 3 Ir at 2.89 Å, 12 Nd at 3.52–4.03 Å
Cd ×2 at 0.0000 0.0000 0.2518; neighbours 3 Cd at 3.06 Å, 9 Nd at 3.34–3.60 Å
Cd ×6 at 0.2126 0.1063 0.3626; neighbours 3 Cd at 3.06–3.15 Å, 9 Nd at 3.33–3.59 Å
Ir ×6 at 0.0405 0.5202 0.2097; neighbours 9 Nd at 2.83–3.52 Å
Ir ×2 at 0.3333 0.6667 0.3640; neighbours 9 Nd at 2.84–3.56 Å
Ir ×6 at 0.2867 0.1433 0.0631; neighbours 9 Nd at 2.80–3.65 Å
Volume 935.2 Å³ per formula unit, formation energy -0.474 eV/atom